Crystal structure (computed, ±0.03 eV per atom)

### Li7CoMn4O12
Space group C2/m (No. 12), 48 atoms in the conventional cell
Cell: a = 15.149 Å, b = 2.816 Å, c = 9.579 Å, β = 98.43 °
Li ×4 at 0.7566 0.5000 0.2532; neighbours 6 O at 2.01–2.34 Å
Li ×4 at 0.5677 0.5000 0.7382; neighbours 6 O at 2.06–2.29 Å
Li ×4 at 0.5827 0.0000 0.2508; neighbours 6 O at 1.98–2.21 Å
Li ×2 at 0.5000 0.0000 0.5000; neighbours 6 O at 2.06–2.08 Å
Mn ×4 at 0.8391 0.0000 0.5050; neighbours 6 O at 1.77–2.07 Å, 2 Mn at 2.82 Å
Mn ×4 at 0.6622 0.0000 0.9887; neighbours 6 O at 1.92–2.23 Å, 2 Mn at 2.82 Å
Co ×2 at 0.5000 0.5000 0.0000; neighbours 6 O at 1.92–1.94 Å
O ×4 at 0.8712 0.5000 0.3896; neighbours 2 Mn at 1.90 Å, 4 Li at 2.01–2.16 Å
O ×4 at 0.7039 0.5000 0.8782; neighbours 3 Mn at 1.92–2.23 Å, 3 Li at 2.04–2.29 Å
O ×4 at 0.5564 0.5000 0.3837; neighbours 1 Mn at 1.77 Å, 5 Li at 1.98–2.06 Å
O ×4 at 0.7118 0.0000 0.3913; neighbours 3 Mn at 1.95–2.07 Å, 3 Li at 2.11–2.21 Å
O ×4 at 0.5313 0.0000 0.8800; neighbours 2 Co at 1.92 Å, 3 Li at 1.98–2.09 Å, 1 Mn at 2.10 Å
O ×4 at 0.8789 0.0000 0.8991; neighbours 2 Mn at 1.93 Å, 1 Co at 1.94 Å, 3 Li at 2.15–2.34 Å
Volume 202.1 Å³ per formula unit, formation energy -50.18 eV per formula unit